## Relaxed crystal structures (computed, ±0.7 kcal/mol per atom)

### MgNi2Sb4O12
Space group P1 (No. 1), 19 atoms in the conventional cell
Cell: a = 4.641 Å, b = 4.806 Å, c = 9.828 Å, α = 81.63 °, β = 80.13 °, γ = 89.17 °
Mg ×1 at 0.7914 0.2812 0.1335; neighbours 5 O at 2.01–2.11 Å
Ni ×1 at 0.8361 0.8559 0.9812; neighbours 5 O at 1.97–2.20 Å
Ni ×1 at 0.5383 0.5009 0.5021; neighbours 6 O at 2.08–2.18 Å
Sb ×1 at 0.3450 0.6881 0.1471; neighbours 4 O at 1.96–2.16 Å
Sb ×1 at 0.9654 0.9527 0.6792; neighbours 6 O at 1.96–2.02 Å
Sb ×1 at 0.4109 0.4003 0.8319; neighbours 6 O at 1.91–2.10 Å
Sb ×1 at 0.0833 0.0644 0.3680; neighbours 6 O at 1.89–2.24 Å
O ×1 at 0.8108 0.3517 0.3340; neighbours 1 Sb at 1.89 Å, 1 Mg at 2.06 Å, 1 Ni at 2.11 Å
O ×1 at 0.3521 0.7537 0.3462; neighbours 2 Sb at 1.94–2.03 Å, 1 Ni at 2.11 Å
O ×1 at 0.6809 0.2703 0.6745; neighbours 2 Sb at 1.99–2.00 Å, 1 Ni at 2.09 Å
O ×1 at 0.1344 0.0823 0.8316; neighbours 2 Sb at 1.98–2.01 Å, 1 Ni at 2.04 Å
O ×1 at 0.6863 0.7295 0.8246; neighbours 2 Sb at 1.96–2.03 Å, 1 Ni at 1.97 Å
O ×1 at 0.9826 0.9086 0.1774; neighbours 2 Sb at 1.98–2.24 Å, 1 Mg at 2.01 Å, 1 Ni at 2.20 Å
O ×1 at 0.1202 0.5335 0.9980; neighbours 1 Ni at 2.03 Å, 2 Sb at 2.10–2.16 Å, 1 Mg at 2.11 Å
O ×1 at 0.2315 0.1784 0.5253; neighbours 2 Sb at 1.95–1.98 Å, 1 Ni at 2.08 Å
O ×1 at 0.8228 0.8247 0.5183; neighbours 2 Sb at 1.98–1.99 Å, 1 Ni at 2.10 Å
O ×1 at 0.5992 0.2028 0.9748; neighbours 1 Sb at 1.91 Å, 1 Ni at 1.98 Å, 1 Mg at 2.01 Å
O ×1 at 0.2504 0.6324 0.6805; neighbours 2 Sb at 1.97–2.02 Å, 1 Ni at 2.18 Å
O ×1 at 0.3584 0.2886 0.2219; neighbours 2 Sb at 1.95 Å, 1 Mg at 2.05 Å
Volume 213.7 Å³ per formula unit, formation energy -698 kcal/mol

---

### Mg2NiSbO6
Space group P2_1/m (No. 11), 20 atoms in the conventional cell
Cell: a = 5.145 Å, b = 7.356 Å, c = 5.253 Å, β = 93.94 °
Mg ×2 at 0.4750 0.7500 0.4278; neighbours 6 O at 2.05–2.34 Å
Mg ×2 at 0.9796 0.7500 0.9670; neighbours 4 O at 1.99–2.10 Å
Ni ×2 at 0.5000 0.5000 0.0000; neighbours 6 O at 1.88–2.12 Å
Sb ×2 at 0.0000 0.5000 0.5000; neighbours 6 O at 1.93–2.01 Å
O ×4 at 0.6698 0.4365 0.3152; neighbours 1 Ni at 1.88 Å, 1 Sb at 1.95 Å, 1 Mg at 2.10 Å
O ×4 at 0.8323 0.0694 0.8037; neighbours 1 Sb at 1.93 Å, 2 Mg at 2.00–2.34 Å, 1 Ni at 2.12 Å
O ×2 at 0.1330 0.2500 0.4248; neighbours 2 Sb at 2.01 Å, 2 Mg at 2.10 Å
O ×2 at 0.6144 0.7500 0.0717; neighbours 2 Ni at 1.96 Å, 2 Mg at 1.99–2.05 Å
Volume 99.2 Å³ per formula unit, formation energy -463 kcal/mol

---

### MgNi2ScSbO6
Space group P1 (No. 1), 11 atoms in the conventional cell
Cell: a = 5.465 Å, b = 5.591 Å, c = 5.872 Å, α = 63.97 °, β = 64.63 °, γ = 62.90 °
Mg ×1 at 0.2788 0.1233 0.6436; neighbours 4 O at 1.93–2.06 Å
Sc ×1 at 0.1756 0.4672 0.1386; neighbours 6 O at 2.05–2.28 Å
Ni ×1 at 0.8896 0.0697 0.1324; neighbours 4 O at 1.89–1.98 Å
Ni ×1 at 0.5387 0.5643 0.4063; neighbours 5 O at 1.98–2.20 Å
Sb ×1 at 0.8997 0.8408 0.6857; neighbours 4 O at 2.04–2.24 Å
O ×1 at 0.2855 0.7411 0.7344; neighbours 1 Mg at 1.95 Å, 1 Sb at 2.04 Å, 1 Ni at 2.18 Å, 1 Sc at 2.18 Å
O ×1 at 0.7868 0.7823 0.1173; neighbours 2 Ni at 1.97 Å, 1 Sc at 2.06 Å, 1 Sb at 2.24 Å
O ×1 at 0.1516 0.7520 0.3362; neighbours 2 Ni at 1.98–2.02 Å, 1 Sb at 2.05 Å, 1 Sc at 2.28 Å
O ×1 at 0.5174 0.2758 0.2988; neighbours 2 Ni at 1.89–2.04 Å, 1 Mg at 1.94 Å, 1 Sc at 2.08 Å
O ×1 at 0.1332 0.2991 0.9151; neighbours 1 Ni at 1.93 Å, 1 Mg at 1.93 Å, 1 Sc at 2.05 Å
O ×1 at 0.9279 0.2477 0.5175; neighbours 1 Mg at 2.06 Å, 1 Sb at 2.10 Å, 1 Sc at 2.20 Å, 1 Ni at 2.20 Å
Volume 137.5 Å³ per formula unit, formation energy -505 kcal/mol